# Crystal structures (calculated, ±0.05 eV/atom)

CeGe
Space group Pnma (No. 62), 8 atoms in the conventional cell
Cell: a = 8.240 Å, b = 4.045 Å, c = 5.917 Å
Ce ×4 at 0.6817 0.2500 0.8815; neighbours 7 Ge at 3.07–3.30 Å, 10 Ce at 3.76–4.40 Å
Ge ×4 at 0.5376 0.2500 0.3645; neighbours 2 Ge at 2.65 Å, 7 Ce at 3.07–3.30 Å
Volume 49.3 Å³ per formula unit, formation energy -0.925 eV/atom

---

Ce4Ge3
Space group I-43d (No. 220), 28 atoms in the conventional cell
Cell: a = 9.160 Å
Ce ×16 at 0.6831 0.6831 0.6831; neighbours 6 Ge at 3.01–3.34 Å, 11 Ce at 3.57–4.33 Å
Ge ×12 at 0.5000 0.7500 0.3750; neighbours 8 Ce at 3.01–3.34 Å
Volume 192.1 Å³ per formula unit, formation energy -0.897 eV/atom
Same arrangement of atoms: La4Sb3, Pu4Sb3, Sm4As3, Pr4As3

---

CeIrGe
Space group Pnma (No. 62), 12 atoms in the conventional cell
Cell: a = 7.082 Å, b = 4.398 Å, c = 7.513 Å
Ce ×4 at 0.0117 0.7500 0.8012; neighbours 6 Ir at 2.94–3.31 Å, 6 Ge at 3.05–3.22 Å, 8 Ce at 3.62–5.03 Å
Ge ×4 at 0.3212 0.2500 0.9160; neighbours 4 Ir at 2.56–2.73 Å, 6 Ce at 3.05–3.22 Å
Ir ×4 at 0.7065 0.2500 0.9110; neighbours 4 Ge at 2.56–2.73 Å, 6 Ce at 2.94–3.31 Å
Volume 58.5 Å³ per formula unit, formation energy -0.931 eV/atom

---

CeIr2Ge2
Space group P4/nmm (No. 129), 10 atoms in the conventional cell, origin choice 2
Cell: a = 4.237 Å, c = 10.030 Å
Ce ×2 at 0.2500 0.2500 0.2550; neighbours 9 Ir at 3.22–3.73 Å, 9 Ge at 3.24–3.87 Å, 4 Ce at 4.24 Å
Ge ×2 at 0.2500 0.7500 0.5000; neighbours 4 Ir at 2.47 Å, 4 Ce at 3.24 Å
Ge ×2 at 0.2500 0.2500 0.8689; neighbours 5 Ir at 2.43–2.49 Å, 5 Ce at 3.24–3.87 Å
Ir ×2 at 0.2500 0.7500 0.0000; neighbours 4 Ge at 2.49 Å, 4 Ir at 3.00 Å, 4 Ce at 3.32 Å
Ir ×2 at 0.2500 0.2500 0.6267; neighbours 5 Ge at 2.43–2.47 Å, 5 Ce at 3.22–3.73 Å
Volume 90.0 Å³ per formula unit, formation energy -0.863 eV/atom
Same arrangement of atoms: NdPt2Ge2, CeNi2Sn2, NdPt2Si2, NdRh2As2